Relaxed crystal structures (computed, ±4 kJ/mol per atom)

### Li2SrTi6O14
Space group Cmce (No. 64), 184 atoms in the conventional cell
Cell: a = 16.493 Å, b = 11.123 Å, c = 11.415 Å
Sr ×8 at 0.5000 0.3523 0.1226; neighbours 11 O at 2.56–3.05 Å
Li ×16 at 0.3138 0.2445 0.1225; neighbours 4 O at 1.96–2.04 Å
Ti ×16 at 0.6077 0.3818 0.3848; neighbours 6 O at 1.82–2.13 Å, 1 Ti at 2.88 Å
Ti ×8 at 0.2500 0.4923 0.2500; neighbours 6 O at 1.92–1.96 Å, 2 Ti at 2.86 Å
Ti ×16 at 0.6089 0.1244 0.3615; neighbours 6 O at 1.83–2.13 Å, 1 Ti at 2.88 Å
Ti ×8 at 0.7585 0.5000 0.5000; neighbours 6 O at 1.84–2.06 Å, 2 Ti at 2.86 Å
O ×16 at 0.6080 0.2485 0.7601; neighbours 2 Ti at 1.83–2.03 Å, 1 Li at 2.03 Å, 1 Sr at 2.63 Å
O ×8 at 0.5000 0.5895 0.6346; neighbours 2 Ti at 1.82 Å, 1 Sr at 2.85 Å
O ×16 at 0.6077 0.2472 0.4842; neighbours 2 Ti at 1.88–1.96 Å, 1 Li at 2.04 Å, 1 Sr at 2.62 Å
O ×8 at 0.5000 0.9178 0.6208; neighbours 2 Ti at 1.87 Å, 2 Sr at 2.56–2.87 Å
O ×8 at 0.3703 0.5000 0.0000; neighbours 3 Ti at 1.84–2.13 Å, 2 Sr at 3.04 Å
O ×8 at 0.3667 0.5000 0.5000; neighbours 3 Ti at 1.91–2.06 Å
O ×16 at 0.2632 0.3820 0.3782; neighbours 3 Ti at 1.92–2.13 Å, 1 Li at 1.99 Å
O ×16 at 0.3678 0.4937 0.2487; neighbours 3 Ti at 1.94–2.03 Å, 1 Sr at 3.05 Å
O ×16 at 0.7656 0.6140 0.3717; neighbours 3 Ti at 1.94–2.08 Å, 1 Li at 1.96 Å
Volume 261.8 Å³ per formula unit, formation energy -7166 kJ/mol

### ZnIrO3
Space group P4mm (No. 99), 5 atoms in the conventional cell
Cell: a = 4.008 Å, c = 3.795 Å
Zn ×1 at 0.0000 0.0000 0.7477; neighbours 4 O at 2.08 Å
Ir ×1 at 0.5000 0.5000 0.5183; neighbours 6 O at 1.88–2.03 Å
O ×2 at 0.5000 0.0000 0.6057; neighbours 2 Ir at 2.03 Å, 2 Zn at 2.08 Å
O ×1 at 0.5000 0.5000 0.0227; neighbours 2 Ir at 1.88–1.91 Å
Volume 61.0 Å³ per formula unit, formation energy -324 kJ/mol

### SmFeO3
Space group Pm-3m (No. 221), 5 atoms in the conventional cell
Cell: a = 3.843 Å
Sm ×1 at 0.0000 0.0000 0.0000; neighbours 12 O at 2.72 Å
Fe ×1 at 0.5000 0.5000 0.5000; neighbours 6 O at 1.92 Å
O ×3 at 0.0000 0.5000 0.5000; neighbours 2 Fe at 1.92 Å, 4 Sm at 2.72 Å
Volume 56.7 Å³ per formula unit, formation energy -1261 kJ/mol
Same arrangement of atoms: SrOsO3, LaVO3, NiCeO3, YbTaO3

### U17O31
Space group Cm (No. 8), 96 atoms in the conventional cell
Cell: a = 16.810 Å, b = 3.841 Å, c = 22.154 Å, β = 106.19 °
U ×2 at 0.5022 0.5000 0.0001; neighbours 8 O at 2.33–2.43 Å
U ×2 at 0.7068 0.0000 0.0610; neighbours 7 O at 2.29–2.38 Å
U ×2 at 0.6171 0.5000 0.1742; neighbours 7 O at 2.30–2.38 Å
U ×2 at 0.9119 0.5000 0.1177; neighbours 8 O at 2.35–2.47 Å
U ×2 at 0.8215 0.0000 0.2351; neighbours 8 O at 2.33–2.43 Å
U ×2 at 0.7390 0.5000 0.3545; neighbours 7 O at 2.31–2.37 Å
U ×2 at 0.0254 0.5000 0.2948; neighbours 6 O at 2.27–2.37 Å
U ×2 at 0.9429 0.0000 0.4125; neighbours 8 O at 2.34–2.41 Å
U ×2 at 0.1467 0.5000 0.4709; neighbours 8 O at 2.35–2.51 Å
U ×2 at 0.8528 0.5000 0.5270; neighbours 7 O at 2.30–2.38 Å
U ×2 at 0.0566 0.0000 0.5880; neighbours 8 O at 2.34–2.44 Å
U ×2 at 0.9749 0.5000 0.7072; neighbours 7 O at 2.30–2.38 Å
U ×2 at 0.2597 0.5000 0.6475; neighbours 6 O at 2.27–2.35 Å
U ×2 at 0.1779 0.0000 0.7669; neighbours 8 O at 2.33–2.47 Å
U ×2 at 0.3812 0.5000 0.8213; neighbours 8 O at 2.33–2.47 Å
U ×2 at 0.0842 0.5000 0.8810; neighbours 7 O at 2.30–2.38 Å
U ×2 at 0.2995 0.0000 0.9406; neighbours 6 O at 2.27–2.36 Å
O ×2 at 0.7762 0.5000 0.0378; neighbours 4 U at 2.29–2.47 Å
O ×2 at 0.9859 0.0000 0.1040; neighbours 4 U at 2.32–2.39 Å
O ×2 at 0.6916 0.0000 0.1607; neighbours 4 U at 2.29–2.36 Å
O ×2 at 0.9310 0.5000 0.0149; neighbours 4 U at 2.33–2.39 Å
O ×2 at 0.6322 0.5000 0.0743; neighbours 4 U at 2.30–2.36 Å
O ×2 at 0.8929 0.5000 0.2205; neighbours 4 U at 2.33–2.38 Å
O ×2 at 0.8379 0.0000 0.1313; neighbours 4 U at 2.32–2.39 Å
O ×2 at 0.0478 0.5000 0.1974; neighbours 4 U at 2.29–2.47 Å
O ×2 at 0.8126 0.0000 0.3385; neighbours 4 U at 2.34–2.36 Å
O ×2 at 0.7429 0.5000 0.2511; neighbours 4 U at 2.31–2.41 Å
O ×2 at 0.0151 0.5000 0.3980; neighbours 4 U at 2.34 Å
O ×2 at 0.9600 0.0000 0.3078; neighbours 4 U at 2.27–2.43 Å
O ×2 at 0.2203 0.0000 0.4556; neighbours 4 U at 2.34–2.36 Å
O ×2 at 0.1586 0.5000 0.3604; neighbours 4 U at 2.30–2.51 Å
O ×2 at 0.9269 0.0000 0.5139; neighbours 4 U at 2.34 Å
O ×2 at 0.1283 0.5000 0.5736; neighbours 4 U at 2.34–2.38 Å
O ×2 at 0.8678 0.5000 0.4268; neighbours 4 U at 2.30–2.37 Å
O ×2 at 0.0741 0.0000 0.4857; neighbours 4 U at 2.35–2.37 Å
O ×2 at 0.0481 0.0000 0.6922; neighbours 4 U at 2.34 Å
O ×2 at 0.7828 0.0000 0.5502; neighbours 4 U at 2.29–2.47 Å
O ×2 at 0.2491 0.5000 0.7507; neighbours 4 U at 2.33 Å
O ×2 at 0.9784 0.5000 0.6042; neighbours 4 U at 2.30–2.41 Å
O ×2 at 0.9551 0.5000 0.8068; neighbours 4 U at 2.32–2.36 Å
O ×2 at 0.1948 0.0000 0.6614; neighbours 4 U at 2.27–2.44 Å
O ×2 at 0.1660 0.0000 0.8757; neighbours 4 U at 2.30–2.47 Å
O ×2 at 0.8931 0.0000 0.7126; neighbours 4 U at 2.30–2.47 Å
O ×2 at 0.1040 0.5000 0.7814; neighbours 4 U at 2.32–2.36 Å
O ×2 at 0.3644 0.5000 0.9269; neighbours 4 U at 2.27–2.43 Å
O ×2 at 0.3099 0.0000 0.8375; neighbours 4 U at 2.33 Å
O ×2 at 0.0806 0.5000 0.9840; neighbours 4 U at 2.30–2.41 Å
O ×2 at 0.0109 0.0000 0.8960; neighbours 4 U at 2.34 Å
Volume 686.8 Å³ per formula unit, formation energy -16686 kJ/mol